# Crystal structures (calculated, from a machine-learned potential, ±0.05 eV per atom)

### Ca3Ni2W2O12
Space group P2 (No. 3), 19 atoms in the conventional cell
Cell: a = 5.061 Å, b = 9.808 Å, c = 5.539 Å, β = 90.46 °
Ca ×1 at 0.5000 0.3163 0.0000; neighbours 6 O at 2.29–2.45 Å
Ca ×1 at 0.0000 0.8293 0.5000; neighbours 6 O at 2.24–2.41 Å
Ca ×1 at 0.5000 0.6842 0.0000; neighbours 6 O at 2.30–2.53 Å
Ni ×1 at 0.5000 0.9901 0.0000; neighbours 6 O at 1.90–2.10 Å, 2 W at 2.54 Å
Ni ×1 at 0.0000 0.5058 0.5000; neighbours 6 O at 1.91–2.19 Å, 2 W at 2.53 Å
W ×1 at 0.0000 0.0147 0.0000; neighbours 6 O at 1.86–2.08 Å, 2 Ni at 2.54 Å
W ×1 at 0.5000 0.4910 0.5000; neighbours 6 O at 1.86–2.02 Å, 2 Ni at 2.53 Å
O ×2 at 0.6998 0.5018 0.2127; neighbours 1 W at 1.90 Å, 1 Ni at 2.19 Å, 2 Ca at 2.36–2.39 Å
O ×2 at 0.7408 0.1302 0.1197; neighbours 1 W at 1.86 Å, 1 Ni at 1.95 Å, 1 Ca at 2.29 Å
O ×2 at 0.2469 0.6363 0.3826; neighbours 1 Ni at 1.91 Å, 1 W at 2.02 Å, 2 Ca at 2.36–2.53 Å
O ×2 at 0.7880 0.9814 0.7309; neighbours 1 W at 1.86 Å, 1 Ni at 2.10 Å, 1 Ca at 2.24 Å
O ×2 at 0.7471 0.8657 0.1345; neighbours 1 Ni at 1.90 Å, 1 W at 2.08 Å, 2 Ca at 2.30–2.41 Å
O ×2 at 0.2494 0.3757 0.3627; neighbours 1 W at 1.86 Å, 1 Ni at 1.95 Å, 1 Ca at 2.45 Å
Volume 275.0 Å³ per formula unit, formation energy -40.85 eV per formula unit

### Ca5Ni9P7
Space group P-6 (No. 174), 21 atoms in the conventional cell
Cell: a = 9.941 Å, c = 3.780 Å
Ca ×1 at 0.0000 0.0000 0.0000; neighbours 6 P at 2.89 Å, 12 Ni at 2.94–3.16 Å, 2 Ca at 3.78 Å
Ca ×1 at 0.3333 0.6667 0.5000; neighbours 6 P at 3.07 Å, 9 Ni at 3.51–3.62 Å, 5 Ca at 3.68–3.78 Å
Ca ×3 at 0.5377 0.0942 0.5000; neighbours 5 P at 2.77–2.87 Å, 7 Ni at 2.93–3.16 Å, 5 Ca at 3.57–3.78 Å
Ni ×3 at 0.2074 0.2680 0.5000; neighbours 4 P at 2.29–2.33 Å, 4 Ni at 2.56–2.68 Å, 4 Ca at 3.01–3.51 Å
Ni ×3 at 0.2547 0.9309 0.0000; neighbours 3 P at 2.19–2.30 Å, 3 Ni at 2.46–2.56 Å, 5 Ca at 2.94–3.62 Å
Ni ×3 at 0.3653 0.2140 0.0000; neighbours 4 P at 2.28–2.61 Å, 3 Ni at 2.46–2.68 Å, 5 Ca at 2.93–3.16 Å
P ×3 at 0.2425 0.0567 0.5000; neighbours 6 Ni at 2.29–2.37 Å, 3 Ca at 2.77–2.89 Å
P ×3 at 0.5823 0.9027 0.0000; neighbours 4 Ni at 2.19–2.32 Å, 4 Ca at 2.87–3.07 Å
P ×1 at 0.6667 0.3333 0.0000; neighbours 3 Ni at 2.61 Å, 6 Ca at 2.80 Å
Volume 323.5 Å³ per formula unit, formation energy -17.05 eV per formula unit
Same arrangement of atoms: Ca5Ni9As7

### CaNi2S5
Space group Pmmn (No. 59), 16 atoms in the conventional cell, origin choice 2
Cell: a = 3.761 Å, b = 13.041 Å, c = 6.925 Å
Ca ×2 at 0.2500 0.7500 0.4106; neighbours 8 S at 2.74–3.16 Å
Ni ×4 at 0.7500 0.6024 0.9697; neighbours 5 S at 2.19–2.26 Å
S ×2 at 0.2500 0.2500 0.8780; neighbours 2 Ni at 2.19 Å, 2 Ca at 2.74 Å
S ×4 at 0.2500 0.5578 0.1314; neighbours 3 Ni at 2.20–2.26 Å, 1 Ca at 3.16 Å
S ×4 at 0.7500 0.8304 0.6705; neighbours 1 S at 2.10 Å, 1 Ni at 2.25 Å, 2 Ca at 2.81 Å
Volume 169.8 Å³ per formula unit, formation energy -5.38 eV per formula unit

### CaNi4S8
Space group R-3m (No. 166), 39 atoms in the conventional cell
Cell: a = 6.740 Å, c = 19.506 Å
Ca ×3 at 0.3333 0.6667 0.1667; neighbours 6 S at 2.79 Å
Ni ×9 at 0.0000 0.5000 0.0000; neighbours 6 S at 2.27 Å
Ni ×3 at 0.6667 0.3333 0.3333; neighbours 6 S at 2.33 Å
S ×18 at 0.6596 0.8298 0.0623; neighbours 3 Ni at 2.28–2.33 Å, 1 Ca at 2.79 Å
S ×6 at 0.6667 0.3333 0.0603; neighbours 3 Ni at 2.27 Å
Volume 255.8 Å³ per formula unit, formation energy -7.31 eV per formula unit
Same arrangement of atoms: CaFe4O8, CaTi4S8, NaMn4O8, CaFe4S8

### Ca2NiSi3
Space group P3m1 (No. 156), 6 atoms in the conventional cell
Cell: a = 3.911 Å, c = 9.203 Å
Ca ×1 at 0.6667 0.3333 0.2258; neighbours 6 Si at 3.07–3.10 Å, 3 Ni at 3.07 Å, 7 Ca at 3.91–4.16 Å
Ca ×1 at 0.6667 0.3333 0.7737; neighbours 3 Ni at 3.07 Å, 6 Si at 3.08–3.09 Å, 7 Ca at 3.91–4.16 Å
Si ×1 at 0.0000 0.0000 0.5440; neighbours 3 Si at 2.40 Å, 3 Ca at 3.09 Å
Si ×1 at 0.3333 0.6667 0.0006; neighbours 3 Ni at 2.26 Å, 6 Ca at 3.07 Å
Si ×1 at 0.3333 0.6667 0.4558; neighbours 3 Si at 2.40 Å, 3 Ca at 3.10 Å
Ni ×1 at 0.0000 0.0000 0.9999; neighbours 3 Si at 2.26 Å, 6 Ca at 3.07 Å
Volume 121.8 Å³ per formula unit, formation energy -2.39 eV per formula unit

### Ca3Ni3Si2
Space group Pnma (No. 62), 32 atoms in the conventional cell
Cell: a = 9.220 Å, b = 3.934 Å, c = 17.998 Å
Ca ×4 at 0.3910 0.7500 0.4311; neighbours 3 Ni at 3.00 Å, 4 Si at 3.00–3.27 Å, 9 Ca at 3.74–4.32 Å
Ca ×4 at 0.3590 0.7500 0.0661; neighbours 3 Si at 3.01–3.31 Å, 3 Ni at 3.04 Å, 9 Ca at 3.77–4.32 Å
Ca ×4 at 0.3755 0.7500 0.8184; neighbours 6 Ni at 2.82–3.10 Å, 4 Si at 3.26–3.28 Å, 6 Ca at 3.74–3.93 Å
Si ×4 at 0.3759 0.7500 0.2496; neighbours 6 Ni at 2.32–2.59 Å, 6 Ca at 3.26–3.31 Å
Si ×4 at 0.8744 0.7500 0.8931; neighbours 4 Ni at 2.26–2.42 Å, 5 Ca at 3.00–3.17 Å
Ni ×4 at 0.0559 0.7500 0.8082; neighbours 3 Si at 2.27–2.32 Å, 3 Ni at 2.45–2.59 Å, 4 Ca at 2.82–3.00 Å
Ni ×4 at 0.1937 0.7500 0.6918; neighbours 3 Si at 2.26–2.32 Å, 3 Ni at 2.45–2.58 Å, 4 Ca at 2.83–3.04 Å
Ni ×4 at 0.6256 0.7500 0.3149; neighbours 4 Si at 2.42–2.59 Å, 4 Ni at 2.58 Å, 4 Ca at 3.01–3.10 Å
Volume 163.2 Å³ per formula unit, formation energy -3.71 eV per formula unit